# Mixtures of solids and their lowest-energy products at 0 K (computed)

Dy2Se3 + Mg → 2 DySe + MgSe
Formation energies (eV): Dy2Se3 −10.854; Mg 0.000; DySe −4.103; MgSe −3.044.
ΔE = 2×(−4.103) + 1×(−3.044) − 1×(−10.854) − 1×(0.000) ≈ −0.40 ± 0.2 eV

Ho2O3 + Mg: no products of lower energy found

Er2Se3 + Re: no products of lower energy found

CeN + SmN: no products of lower energy found

Y2Se3 + As2Se3: no products of lower energy found

2 KF + SbF3 → K2SbF5
Formation energies (eV): KF −5.89; SbF3 −9.67; K2SbF5 −22.34.
ΔE = 1×(−22.34) − 2×(−5.89) − 1×(−9.67) = −0.89 ± 0.06 eV

BiF3 + MoF6: no products of lower energy found

Bi2Te3 + Tl2Te3 → 2 Te + 2 TlBiTe2
Formation energies (eV): Bi2Te3 −0.86; Tl2Te3 −0.84; Te 0.00; TlBiTe2 −0.95.
ΔE = 2×(0.00) + 2×(−0.95) − 1×(−0.86) − 1×(−0.84) = −0.20 ± 0.4 eV

TmI3 + 3 K → Tm + 3 KI
Formation energies (eV): TmI3 −5.927; K 0.000; Tm 0.000; KI −3.407.
ΔE = 1×(0.000) + 3×(−3.407) − 1×(−5.927) − 3×(0.000) ≈ −4.29 ± 0.14 eV

Mn3N2 + ErN: no products of lower energy found

---

Li2S + ZnS: no products of lower energy found

Li2Te + Ag: no products of lower energy found

---

IrF4 + ZrF4: no products of lower energy found
TlI + IrI3: no products of lower energy found
ThBr4 + 2 Ba ⟶ Th + 2 BaBr2   -5.68 ± 0.14 eV
3 HfCl4 + 4 U ⟶ 3 Hf + 4 UCl3   -5.46 ± 0.4 eV
Sc2S3 + Ag: no products of lower energy found
18 PdS2 + 18 Pu ⟶ Pd16S7 + 2 PdS + 9 Pu2S3   -88.76 ± 3 eV

---

Sb2O3 + P2O5 ⟶ 2 SbPO4   -54 ± 5 kcal/mol
TiO2 + Pt: no products of lower energy found
Rb2S + 2 Li ⟶ 2 Rb + Li2S   -23 ± 4 kcal/mol
MgS + Dy2S3: no products of lower energy found